Crystal structures (computed, from a machine-learned potential, ±0.03 eV per atom)

BeSO8
Space group P1 (No. 1), 20 atoms in the conventional cell
Cell: a = 5.614 Å, b = 5.871 Å, c = 8.475 Å, α = 94.41 °, β = 100.77 °, γ = 99.63 °
Be ×1 at 0.8938 0.7899 0.9936; neighbours 4 O at 1.62–1.64 Å
Be ×1 at 0.9720 0.3008 0.0101; neighbours 4 O at 1.61–1.63 Å
S ×1 at 0.7600 0.4795 0.4321; neighbours 4 O at 1.40–1.61 Å
S ×1 at 0.3720 0.9322 0.5646; neighbours 4 O at 1.40–1.62 Å
O ×1 at 0.9696 0.9259 0.8442; neighbours 1 O at 1.32 Å, 1 Be at 1.63 Å
O ×1 at 0.8050 0.9420 0.1327; neighbours 1 O at 1.32 Å, 1 Be at 1.63 Å
O ×1 at 0.6727 0.5755 0.9144; neighbours 1 O at 1.32 Å, 1 Be at 1.62 Å
O ×1 at 0.7093 0.3607 0.9221; neighbours 1 O at 1.32 Å, 1 Be at 1.63 Å
O ×1 at 0.1555 0.7296 0.0860; neighbours 1 O at 1.32 Å, 1 Be at 1.64 Å
O ×1 at 0.1945 0.5147 0.0863; neighbours 1 O at 1.32 Å, 1 Be at 1.61 Å
O ×1 at 0.0588 0.1513 0.8686; neighbours 1 O at 1.32 Å, 1 Be at 1.63 Å
O ×1 at 0.9106 0.1635 0.1619; neighbours 1 O at 1.32 Å, 1 Be at 1.63 Å
O ×1 at 0.5557 0.2450 0.4127; neighbours 1 O at 1.47 Å, 1 S at 1.61 Å
O ×1 at 0.9806 0.4541 0.5328; neighbours 1 S at 1.40 Å
O ×1 at 0.6616 0.6586 0.5467; neighbours 1 O at 1.47 Å, 1 S at 1.61 Å
O ×1 at 0.4474 0.7340 0.4507; neighbours 1 O at 1.47 Å, 1 S at 1.62 Å
O ×1 at 0.7287 0.5394 0.2738; neighbours 1 S at 1.40 Å
O ×1 at 0.4148 0.8855 0.7260; neighbours 1 S at 1.40 Å
O ×1 at 0.5880 0.1535 0.5710; neighbours 1 O at 1.47 Å, 1 S at 1.61 Å
O ×1 at 0.1495 0.9645 0.4698; neighbours 1 S at 1.40 Å
Volume 134.4 Å³ per formula unit, formation energy -7.39 eV per formula unit

BeSbO3
Space group Amm2 (No. 38), 10 atoms in the conventional cell
Cell: a = 3.106 Å, b = 5.405 Å, c = 7.122 Å
Be ×2 at 0.5000 0.5000 0.5470; neighbours 4 O at 1.63–1.73 Å
Sb ×2 at 0.0000 0.5000 0.1675; neighbours 5 O at 1.94–2.05 Å
O ×4 at 0.5000 0.2519 0.1729; neighbours 1 Be at 1.63 Å, 2 Sb at 2.05 Å
O ×2 at 0.0000 0.5000 0.4396; neighbours 2 Be at 1.73 Å, 1 Sb at 1.94 Å
Volume 59.8 Å³ per formula unit, formation energy -9.34 eV per formula unit

Be3Si3Sb2O12
Space group P2_1/c (No. 14), 80 atoms in the conventional cell
Cell: a = 8.216 Å, b = 8.219 Å, c = 16.181 Å, β = 118.99 °
Be ×4 at 0.6602 0.6636 0.2436; neighbours 4 O at 1.55–1.74 Å
Be ×4 at 0.0015 0.8440 0.6050; neighbours 4 O at 1.52–1.81 Å
Be ×4 at 0.6977 0.3371 0.5755; neighbours 4 O at 1.51–1.78 Å
Si ×4 at 0.6874 0.2858 0.2407; neighbours 4 O at 1.56–1.70 Å
Si ×4 at 0.6757 0.7777 0.0843; neighbours 4 O at 1.59–1.70 Å
Si ×4 at 0.0313 0.2909 0.0926; neighbours 4 O at 1.56–1.67 Å
Sb ×4 at 0.6261 0.9834 0.8998; neighbours 3 O at 2.03–2.09 Å
Sb ×4 at 0.3148 0.9368 0.5852; neighbours 4 O at 2.07–2.36 Å
O ×4 at 0.2152 0.3486 0.9455; neighbours 1 Be at 1.56 Å, 1 Si at 1.59 Å
O ×4 at 0.6246 0.4724 0.2152; neighbours 1 Si at 1.61 Å, 1 Be at 1.62 Å
O ×4 at 0.6964 0.9587 0.0391; neighbours 1 Si at 1.70 Å, 1 Be at 1.78 Å, 1 Sb at 2.05 Å
O ×4 at 0.1063 0.4777 0.1188; neighbours 1 Si at 1.63 Å, 1 Be at 1.66 Å, 1 Sb at 2.15 Å
O ×4 at 0.2295 0.3143 0.6364; neighbours 1 Si at 1.67 Å, 1 Be at 1.71 Å, 1 Sb at 2.09 Å
O ×4 at 0.0820 0.7769 0.5247; neighbours 1 Si at 1.66 Å, 1 Be at 1.81 Å, 1 Sb at 2.13 Å
O ×4 at 0.4100 0.8262 0.8604; neighbours 1 Be at 1.66 Å, 1 Si at 1.70 Å, 1 Sb at 2.03 Å
O ×4 at 0.1002 0.7639 0.1921; neighbours 1 Be at 1.52 Å, 1 Si at 1.56 Å
O ×4 at 0.7204 0.7865 0.1912; neighbours 1 Be at 1.55 Å, 1 Si at 1.59 Å
O ×4 at 0.8918 0.2344 0.1265; neighbours 1 Be at 1.51 Å, 1 Si at 1.56 Å
O ×4 at 0.4265 0.7030 0.2070; neighbours 1 Si at 1.68 Å, 1 Be at 1.74 Å, 1 Sb at 2.07 Å
O ×4 at 0.4454 0.7547 0.0256; neighbours 1 Be at 1.63 Å, 1 Si at 1.67 Å, 1 Sb at 2.36 Å
Volume 238.9 Å³ per formula unit, formation energy -51.32 eV per formula unit

Crystal structures (±3 kJ/mol per atom)

Be2SiO4
Space group P-1 (No. 2), 42 atoms in the conventional cell
Cell: a = 5.922 Å, b = 7.303 Å, c = 10.769 Å, α = 86.83 °, β = 77.52 °, γ = 75.91 °
Be ×2 at 0.0470 0.5437 0.5803; neighbours 3 O at 1.46–1.56 Å
Be ×2 at 0.6879 0.7245 0.0602; neighbours 4 O at 1.56–1.92 Å
Be ×2 at 0.8188 0.0223 0.1694; neighbours 4 O at 1.50–1.95 Å
Be ×2 at 0.4134 0.0446 0.6015; neighbours 4 O at 1.52–1.86 Å
Be ×2 at 0.0981 0.4610 0.1641; neighbours 4 O at 1.60–1.70 Å
Be ×2 at 0.0778 0.8130 0.2482; neighbours 3 O at 1.50–1.57 Å
Si ×2 at 0.5543 0.7050 0.6154; neighbours 3 O at 1.64–1.72 Å, 1 Si at 2.39 Å
Si ×2 at 0.3628 0.0772 0.1608; neighbours 4 O at 1.61–1.68 Å
Si ×2 at 0.7009 0.4211 0.2168; neighbours 4 O at 1.60–1.78 Å, 1 Si at 2.39 Å
O ×2 at 0.7760 0.3970 0.7742; neighbours 1 O at 1.45 Å, 2 Be at 1.57–1.65 Å
O ×2 at 0.3750 0.0600 0.8959; neighbours 2 Be at 1.60–1.70 Å, 1 Si at 1.64 Å
O ×2 at 0.4706 0.6004 0.1719; neighbours 1 O at 1.45 Å, 1 Si at 1.78 Å, 1 Be at 1.92 Å
O ×2 at 0.4401 0.8505 0.5109; neighbours 2 Be at 1.60–1.72 Å, 1 Si at 1.64 Å
O ×2 at 0.1914 0.4138 0.4680; neighbours 2 Be at 1.54–1.56 Å, 1 Si at 1.64 Å
O ×2 at 0.3796 0.1172 0.3105; neighbours 2 Si at 1.68–1.72 Å, 1 Be at 1.86 Å
O ×2 at 0.8384 0.0359 0.8383; neighbours 2 Be at 1.51–1.95 Å, 1 Si at 1.61 Å
O ×2 at 0.7589 0.2295 0.1392; neighbours 1 Be at 1.50 Å, 1 Si at 1.60 Å
O ×2 at 0.8605 0.5621 0.1168; neighbours 2 Be at 1.56–1.60 Å, 1 Si at 1.74 Å
O ×2 at 0.0737 0.6057 0.7022; neighbours 2 Be at 1.46–1.70 Å, 1 Si at 1.71 Å
O ×2 at 0.8170 0.8898 0.3003; neighbours 3 Be at 1.50–1.66 Å
O ×2 at 0.2895 0.2818 0.0911; neighbours 2 Be at 1.61 Å, 1 Si at 1.64 Å
Volume 73.5 Å³ per formula unit, formation energy −1753 kJ/mol

Be2SiO4
Space group R-3 (No. 148), 126 atoms in the conventional cell
Cell: a = 12.424 Å, c = 8.218 Å
Be ×18 at 0.8058 0.7883 0.9156; neighbours 4 O at 1.63–1.65 Å
Be ×18 at 0.6824 0.1390 0.7489; neighbours 4 O at 1.63–1.65 Å
Si ×18 at 0.4710 0.1217 0.5834; neighbours 4 O at 1.62 Å
O ×18 at 0.7535 0.2111 0.9181; neighbours 1 Si at 1.63 Å, 2 Be at 1.63–1.65 Å
O ×18 at 0.5453 0.1238 0.0836; neighbours 2 Be at 1.63 Å, 1 Si at 1.63 Å
O ×18 at 0.9996 0.6662 0.7499; neighbours 1 Si at 1.62 Å, 2 Be at 1.63 Å
O ×18 at 0.4212 0.5444 0.5818; neighbours 1 Si at 1.63 Å, 2 Be at 1.65 Å
Volume 61.0 Å³ per formula unit, formation energy −2154 kJ/mol

Be3SiO6
Space group P2_1/c (No. 14), 40 atoms in the conventional cell
Cell: a = 5.275 Å, b = 4.589 Å, c = 16.667 Å, β = 106.02 °
Be ×4 at 0.9548 0.0682 0.1227; neighbours 4 O at 1.57–1.61 Å
Be ×4 at 0.3178 0.4303 0.9508; neighbours 4 O at 1.62–1.64 Å
Be ×4 at 0.5064 0.5418 0.2995; neighbours 4 O at 1.63–1.64 Å
Si ×4 at 0.7495 0.0452 0.3766; neighbours 4 O at 1.61–1.63 Å
O ×4 at 0.2276 0.8932 0.1403; neighbours 2 Be at 1.60–1.63 Å, 1 Si at 1.63 Å
O ×4 at 0.5675 0.8903 0.2924; neighbours 2 Be at 1.63 Å, 1 Si at 1.63 Å
O ×4 at 0.9554 0.4046 0.1008; neighbours 2 Be at 1.59–1.64 Å, 1 Si at 1.63 Å
O ×4 at 0.3868 0.4665 0.0511; neighbours 1 Si at 1.61 Å, 2 Be at 1.62–1.64 Å
O ×4 at 0.6944 0.9120 0.0728; neighbours 1 O at 1.52 Å, 2 Be at 1.57–1.62 Å
O ×4 at 0.7441 0.9380 0.1666; neighbours 1 O at 1.52 Å, 2 Be at 1.61–1.64 Å
Volume 97.0 Å³ per formula unit, formation energy −2608 kJ/mol

Be4Si2O9
Space group Cmc2_1 (No. 36), 60 atoms in the conventional cell
Cell: a = 8.666 Å, b = 15.703 Å, c = 4.588 Å
Be ×8 at 0.6807 0.4521 0.6240; neighbours 4 O at 1.62 Å
Be ×8 at 0.8158 0.2840 0.6246; neighbours 4 O at 1.61–1.64 Å
Si ×8 at 0.8206 0.3826 0.1247; neighbours 4 O at 1.61–1.63 Å
O ×8 at 0.7775 0.3752 0.4686; neighbours 1 Si at 1.63 Å, 2 Be at 1.63 Å
O ×8 at 0.7211 0.4574 0.9694; neighbours 1 Si at 1.62 Å, 2 Be at 1.62 Å
O ×8 at 0.7780 0.2925 0.9699; neighbours 2 Be at 1.61 Å, 1 Si at 1.63 Å
O ×4 at 0.0000 0.4046 0.0767; neighbours 2 Si at 1.61 Å
O ×4 at 0.0000 0.2727 0.5491; neighbours 2 Be at 1.64 Å
O ×4 at 0.5000 0.4393 0.5446; neighbours 2 Be at 1.62 Å
Volume 156.1 Å³ per formula unit, formation energy −4008 kJ/mol

Be4Si2O9
Space group Cmc2_1 (No. 36), 60 atoms in the conventional cell
Cell: a = 8.294 Å, b = 14.223 Å, c = 4.596 Å
Be ×8 at 0.8350 0.2771 0.4182; neighbours 4 O at 1.61–1.63 Å
Be ×8 at 0.8319 0.0570 0.1007; neighbours 4 O at 1.64–1.69 Å
Si ×4 at 0.0000 0.4391 0.6126; neighbours 4 O at 1.60–1.63 Å
Si ×4 at 0.0000 0.1105 0.5965; neighbours 4 O at 1.62–1.64 Å
O ×4 at 0.0000 0.4595 0.9558; neighbours 2 Si at 1.60 Å
O ×4 at 0.0000 0.2191 0.4910; neighbours 1 Si at 1.62 Å, 2 Be at 1.63 Å
O ×4 at 0.0000 0.1042 0.9527; neighbours 1 Si at 1.64 Å, 2 Be at 1.69 Å
O ×8 at 0.3339 0.8859 0.5207; neighbours 2 Be at 1.62–1.64 Å, 1 Si at 1.63 Å
O ×8 at 0.8459 0.0526 0.4626; neighbours 1 Si at 1.64 Å, 2 Be at 1.67–1.69 Å
O ×8 at 0.8183 0.2749 0.0684; neighbours 2 Be at 1.61 Å
Volume 135.6 Å³ per formula unit, formation energy −3889 kJ/mol

Be2Tm2SiO7
Space group P-42_1m (No. 113), 24 atoms in the conventional cell
Cell: a = 7.221 Å, c = 4.703 Å
Tm ×4 at 0.1588 0.3412 0.5074; neighbours 8 O at 2.22–2.60 Å
Be ×4 at 0.6373 0.8627 0.9582; neighbours 4 O at 1.56–1.68 Å
Si ×2 at 0.0000 0.0000 0.0000; neighbours 4 O at 1.62 Å
O ×2 at 0.0000 0.5000 0.1848; neighbours 2 Be at 1.56 Å, 2 Tm at 2.22 Å
O ×4 at 0.6414 0.8586 0.2936; neighbours 1 Be at 1.58 Å, 3 Tm at 2.27–2.36 Å
O ×8 at 0.0822 0.8377 0.2026; neighbours 1 Si at 1.62 Å, 1 Be at 1.68 Å, 2 Tm at 2.32–2.60 Å
Volume 122.6 Å³ per formula unit, formation energy −4134 kJ/mol